Relaxed crystal structure (computed, ±3 kJ/mol per atom)

### K2SeBr6
Space group Fm-3m (No. 225), 36 atoms in the conventional cell
Cell: a = 10.284 Å
K ×8 at 0.2500 0.2500 0.2500; neighbours 12 Br at 3.64 Å
Se ×4 at 0.0000 0.0000 0.0000; neighbours 6 Br at 2.55 Å
Br ×24 at 0.5000 0.2478 0.5000; neighbours 1 Se at 2.55 Å, 4 K at 3.64 Å
Volume 271.9 Å³ per formula unit, formation energy -842 kJ/mol
Same arrangement of atoms: Rb2SnCl6, K2TcCl6, Tl2PtCl6, Cs2TcI6